Crystal structure (computed, machine-learned potential, ±5 kJ/mol per atom)

Hf2VTc
Space group Fm-3m (No. 225), 16 atoms in the conventional cell
Cell: a = 6.567 Å
Hf ×8 at 0.7500 0.2500 0.2500; neighbours 4 Tc at 2.84 Å, 4 V at 2.84 Å, 6 Hf at 3.28 Å
V ×4 at 0.0000 0.5000 0.5000; neighbours 8 Hf at 2.84 Å, 6 Tc at 3.28 Å
Tc ×4 at 0.0000 0.0000 0.5000; neighbours 8 Hf at 2.84 Å, 6 V at 3.28 Å
Volume 70.8 Å³ per formula unit, formation energy -70 kJ/mol
Same arrangement of atoms: Ni2CuGa, LiCu2Si, Sc2CoCu, MgTmCd2